Relaxed crystal structures (calculated, machine-learned potential, ±0.03 eV per atom)

Sr2MgZnMoO6
Space group P-1 (No. 2), 11 atoms in the conventional cell
Cell: a = 5.302 Å, b = 5.511 Å, c = 5.884 Å, α = 112.51 °, β = 106.73 °, γ = 96.06 °
Sr ×2 at 0.8165 0.2680 0.5888; neighbours 8 O at 2.46–3.23 Å
Mg ×1 at 0.5000 0.0000 0.0000; neighbours 6 O at 1.99–2.18 Å
Zn ×1 at 0.5000 0.5000 0.0000; neighbours 4 O at 1.92–2.18 Å
Mo ×1 at 0.0000 0.0000 0.0000; neighbours 6 O at 1.96–2.13 Å
O ×2 at 0.6652 0.8425 0.6877; neighbours 1 Mo at 1.96 Å, 1 Mg at 2.18 Å, 3 Sr at 2.46–3.23 Å
O ×2 at 0.1792 0.6849 0.8682; neighbours 1 Mg at 2.02 Å, 1 Mo at 2.06 Å, 1 Zn at 2.18 Å, 3 Sr at 2.46–3.10 Å
O ×2 at 0.2325 0.1612 0.8257; neighbours 1 Zn at 1.92 Å, 1 Mg at 1.99 Å, 1 Mo at 2.13 Å, 2 Sr at 2.51–2.59 Å
Volume 147.5 Å³ per formula unit, formation energy -26.35 eV per formula unit

Sr2MgZnMoO6
Space group P1 (No. 1), 11 atoms in the conventional cell
Cell: a = 5.566 Å, b = 5.595 Å, c = 5.697 Å, α = 64.18 °, β = 61.78 °, γ = 80.64 °
Sr ×1 at 0.3299 0.1959 0.2376; neighbours 9 O at 2.48–3.31 Å
Sr ×1 at 0.5975 0.8277 0.7764; neighbours 8 O at 2.43–3.09 Å
Mg ×1 at 0.1759 0.5783 0.5828; neighbours 5 O at 1.94–2.25 Å
Zn ×1 at 0.7711 0.4494 0.4312; neighbours 4 O at 1.93–2.13 Å
Mo ×1 at 0.9633 0.0119 0.0097; neighbours 6 O at 1.96–2.15 Å
O ×1 at 0.7904 0.3582 0.8005; neighbours 1 Zn at 1.99 Å, 1 Mo at 2.14 Å, 1 Mg at 2.16 Å, 2 Sr at 2.52–2.64 Å
O ×1 at 0.3166 0.2329 0.7522; neighbours 1 Mg at 1.97 Å, 1 Mo at 2.01 Å, 3 Sr at 2.53–2.99 Å
O ×1 at 0.5951 0.7818 0.2937; neighbours 1 Zn at 1.97 Å, 1 Mo at 2.09 Å, 1 Mg at 2.25 Å, 3 Sr at 2.52–2.88 Å
O ×1 at 0.8610 0.1711 0.2946; neighbours 1 Zn at 1.93 Å, 1 Mo at 1.99 Å, 3 Sr at 2.43–3.10 Å
O ×1 at 0.1467 0.6730 0.2186; neighbours 1 Mg at 1.99 Å, 1 Zn at 2.13 Å, 1 Mo at 2.15 Å, 3 Sr at 2.49–3.31 Å
O ×1 at 0.0596 0.8507 0.7335; neighbours 1 Mg at 1.94 Å, 1 Mo at 1.96 Å, 3 Sr at 2.48–3.09 Å
Volume 140.5 Å³ per formula unit, formation energy -27.49 eV per formula unit